Polymorphs of BaVSi2O7 (calculated, machine-learned potential, ±7 meV/atom)

a) Cmcm, 143.8 Å³ per formula unit, energy above the lowest 0 meV/atom
   Ba: 11 O at 2.74–3.17 Å
   V: 5 O at 1.60–1.99 Å
   Si: 4 O at 1.59–1.65 Å
   O: 1 Si at 1.61 Å, 1 V at 1.99 Å, 2 Ba at 2.74–2.89 Å
   O: 2 Si at 1.59 Å
   O: 1 V at 1.60 Å, 1 Ba at 3.17 Å
   O: 2 Si at 1.65 Å, 2 Ba at 2.91 Å

b) I4/m, 140.4 Å³ per formula unit, energy above the lowest 16 meV/atom
   Ba: 16 O at 2.76–3.58 Å
   V: 5 O at 1.60–1.95 Å
   Si: 4 O at 1.61–1.62 Å
   O: 1 V at 1.60 Å, 4 Ba at 3.58 Å
   O: 2 Si at 1.62 Å, 2 Ba at 3.25 Å
   O: 1 Si at 1.61 Å, 1 V at 1.95 Å, 2 Ba at 2.76–3.16 Å

* * *

Crystal structure (±1.2 kcal/mol per atom)

BaMg6V
Space group P4/mmm (No. 123), 8 atoms in the conventional cell
Cell: a = 7.555 Å, c = 3.518 Å
Ba ×1; neighbours 2 Ba at 3.52 Å, 12 Mg at 3.55–3.78 Å
Mg ×2; neighbours 10 Mg at 3.23–3.52 Å, 2 Ba at 3.78 Å
Mg ×4; neighbours 2 V at 2.86 Å, 8 Mg at 3.19–3.52 Å, 2 Ba at 3.55 Å
V ×1; neighbours 8 Mg at 2.86 Å, 2 V at 3.52 Å
Volume 200.8 Å³ per formula unit, formation energy 34 kcal/mol

* * *

Polymorphs of BaMg6VO8 (±7 meV/atom)

1) Cm, 190.9 Å³ per formula unit, energy above the lowest 22 meV/atom; a = 5.898 Å, b = 5.898 Å, c = 10.977 Å, β = 90.3 °
   Ba: 5 O at 2.47–2.99 Å
   Mg: 5 to 6 O at 2.00–2.29 Å
   V: 6 O at 2.04–2.29 Å
   O: 0 to 2 V at 2.04–2.29 Å, 3 to 6 Mg at 2.00–2.29 Å, 0 to 2 Ba at 2.47–2.99 Å
2) Cm, 188.8 Å³ per formula unit, energy above the lowest 0 meV/atom; a = 5.790 Å, b = 5.790 Å, c = 11.261 Å, β = 90.3 °
   Ba: 5 O at 2.58–2.93 Å
   Mg: 5 to 6 O at 1.96–2.46 Å
   V: 5 O at 2.05–2.16 Å
   O: 1 to 6 Mg at 1.96–2.46 Å, 0 to 2 V at 2.05–2.16 Å, 0 to 2 Ba at 2.58–2.93 Å

* * *

Crystal structure (±5 kJ/mol per atom)

Ba5V3HO13
Space group P6_3 (No. 173), 44 atoms in the conventional cell
Cell: a = 10.425 Å, c = 7.826 Å
Ba ×2; neighbours 9 O at 2.74–3.00 Å
Ba ×2; neighbours 9 O at 2.70–3.11 Å
Ba ×6; neighbours 7 O at 2.63–2.89 Å
V ×6; neighbours 4 O at 1.71–1.72 Å
H ×2; neighbours 1 O at 0.96 Å
O ×6; neighbours 1 V at 1.72 Å, 3 Ba at 2.63–2.74 Å
O ×6; neighbours 1 V at 1.71 Å, 3 Ba at 2.69–3.00 Å
O ×6; neighbours 1 V at 1.71 Å, 3 Ba at 2.70–3.11 Å
O ×6; neighbours 1 V at 1.72 Å, 3 Ba at 2.70–2.89 Å
O ×2; neighbours 1 H at 0.96 Å, 3 Ba at 2.67 Å
Volume 368.3 Å³ per formula unit, formation energy -6316 kJ/mol
Same arrangement of atoms: Ca5HP3O13, Pb5V3HO13, Ca5HAs3O13, Sr5V3HO13

* * *

Polymorphs of Ba2MgV2Si4O14 (±4 kcal/mol)

1) P1, 308.2 Å³ per formula unit, energy above the lowest 26.5 kcal/mol
   Ba: 10 O at 2.45–3.47 Å, 0 to 1 Si at 3.05 Å
   Mg: 5 O at 1.87–2.16 Å
   V: 5 to 6 O at 1.70–2.36 Å
   Si: 4 O at 1.58–1.71 Å, 0 to 1 Ba at 3.05 Å
   O: 0 to 2 Si at 1.58–1.71 Å, 0 to 2 V at 1.70–2.36 Å, 0 to 1 Mg at 1.87–2.16 Å, 0 to 2 Ba at 2.45–3.47 Å

2) P1, 302.3 Å³ per formula unit, energy above the lowest 0.0 kcal/mol
   Ba: 10 to 11 O at 2.67–3.40 Å
   Mg: 5 O at 1.95–2.30 Å
   V: 5 O at 1.79–2.19 Å
   Si: 4 O at 1.58–1.66 Å
   O: 0 to 2 Si at 1.58–1.66 Å, 0 to 2 V at 1.79–2.19 Å, 0 to 2 Ba at 2.67–3.40 Å, 0 to 1 Mg at 1.95–2.30 Å

3) C2, 298.4 Å³ per formula unit, energy above the lowest 9.3 kcal/mol
   Ba: 11 O at 2.70–3.26 Å
   Mg: 5 O at 1.90–2.16 Å
   V: 5 O at 1.78–2.16 Å
   Si: 4 O at 1.59–1.67 Å
   O: 0 to 2 Si at 1.59–1.67 Å, 0 to 1 Mg at 1.90–2.16 Å, 0 to 1 V at 1.78–2.16 Å, 0 to 2 Ba at 2.70–3.26 Å

* * *

Polymorphs of Ba3MgV2O8 (±2 kcal/mol)

a) P1, 234.3 Å³ per formula unit, relative energy 17.1 kcal/mol; a = 5.861 Å, b = 6.807 Å, c = 6.808 Å, α = 73.1 °, β = 89.8 °, γ = 65.5 °
   Ba: 8 O at 2.52–3.44 Å
   Mg: 4 O at 1.96–2.10 Å
   V: 4 O at 1.71–1.97 Å
   O: 1 V at 1.71–1.97 Å, 0 to 1 Mg at 1.96–2.10 Å, 2 to 4 Ba at 2.52–3.44 Å
b) C2, 206.9 Å³ per formula unit, relative energy 0.0 kcal/mol; a = 10.006 Å, b = 5.744 Å, c = 7.840 Å, β = 113.3 °
   Ba: 10 O at 2.65–3.12 Å
   Mg: 6 O at 2.01–2.21 Å
   V: 5 O at 1.77–2.34 Å
   O: 1 to 2 V at 1.77–2.34 Å, 3 to 4 Ba at 2.65–3.12 Å, 0 to 1 Mg at 2.01–2.21 Å
c) C2, 225.1 Å³ per formula unit, relative energy 2.5 kcal/mol; a = 10.079 Å, b = 6.465 Å, c = 7.756 Å, β = 117.0 °
   Ba: 9 to 10 O at 2.64–3.62 Å
   Mg: 4 O at 1.94 Å
   V: 4 O at 1.73–1.89 Å
   O: 1 V at 1.73–1.89 Å, 0 to 1 Mg at 1.94 Å, 3 to 4 Ba at 2.64–3.62 Å

* * *

Polymorphs of LiBa2V2Si4O14 (±15 kJ/mol)

A) Pm, 293.2 Å³ per formula unit, relative energy 52.1 kJ/mol
   Ba: 11 O at 2.71–3.06 Å
   Li: 4 O at 1.77–2.31 Å
   V: 5 O at 1.60–2.08 Å
   Si: 4 O at 1.60–1.68 Å
   O: 0 to 2 Si at 1.60–1.68 Å, 0 to 1 V at 1.60–2.08 Å, 0 to 2 Ba at 2.71–3.06 Å, 0 to 1 Li at 1.77–2.31 Å

B) C2, 305.4 Å³ per formula unit, relative energy 168.4 kJ/mol
   Ba: 11 O at 2.42–3.57 Å
   Li: 4 O at 1.90–1.93 Å
   V: 5 O at 1.59–2.09 Å
   Si: 4 O at 1.59–1.69 Å
   O: 0 to 2 Si at 1.59–1.69 Å, 0 to 1 Li at 1.90–1.93 Å, 0 to 1 V at 1.59–2.09 Å, 0 to 2 Ba at 2.42–3.57 Å

C) P1, 292.4 Å³ per formula unit, relative energy 0.0 kJ/mol
   Ba: 11 O at 2.70–3.20 Å
   Li: 5 O at 1.80–2.45 Å
   V: 5 O at 1.61–2.12 Å
   Si: 4 O at 1.59–1.67 Å
   O: 0 to 2 Si at 1.59–1.67 Å, 0 to 1 Li at 1.80–2.45 Å, 0 to 1 V at 1.61–2.12 Å, 0 to 2 Ba at 2.70–3.20 Å

* * *

Crystal structures (±0.05 eV per atom)

### BaVOF4
Space group Fdd2 (No. 43), 112 atoms in the conventional cell
Cell: a = 7.860 Å, b = 27.397 Å, c = 7.301 Å
Ba ×16 at 0.7727 0.5551 0.4995; neighbours 10 F at 2.64–3.39 Å, 3 O at 2.83–3.40 Å
V ×16 at 0.4945 0.8270 0.2521; neighbours 1 O at 1.60 Å, 5 F at 1.91–2.19 Å
O ×16 at 0.4192 0.5463 0.5631; neighbours 1 V at 1.60 Å, 3 Ba at 2.83–3.40 Å
F ×16 at 0.5850 0.7812 0.0803; neighbours 1 V at 1.91 Å, 3 Ba at 2.64–3.39 Å
F ×16 at 0.5286 0.6193 0.9312; neighbours 2 V at 1.98–2.19 Å, 2 Ba at 2.72–3.11 Å
F ×16 at 0.1528 0.7976 0.9208; neighbours 1 V at 1.93 Å, 3 Ba at 2.78–3.24 Å
F ×16 at 0.5928 0.6371 0.5486; neighbours 1 V at 1.91 Å, 2 Ba at 2.68–2.75 Å
Volume 98.3 Å³ per formula unit, formation energy -24.47 eV per formula unit

---

### Ca2H4P2O9
Space group P-1 (No. 2), 34 atoms in the conventional cell
Cell: a = 6.656 Å, b = 7.300 Å, c = 8.199 Å, α = 85.06 °, β = 77.22 °, γ = 72.57 °
Ca ×2 at 0.3100 0.2483 0.4940; neighbours 7 O at 2.35–2.60 Å
Ca ×2 at 0.2618 0.8613 0.2436; neighbours 7 O at 2.28–2.64 Å
P ×2 at 0.2591 0.9918 0.8133; neighbours 4 O at 1.50–1.61 Å
P ×2 at 0.1662 0.7122 0.6464; neighbours 4 O at 1.51–1.62 Å
H ×2 at 0.1013 0.5148 0.2559; neighbours 1 O at 0.98 Å
H ×2 at 0.3285 0.4486 0.1462; neighbours 1 O at 0.98 Å
H ×2 at 0.3354 0.2287 0.9776; neighbours 1 O at 0.98 Å
H ×2 at 0.3081 0.4114 0.8636; neighbours 1 O at 0.98 Å
O ×2 at 0.2517 0.0210 0.9933; neighbours 1 P at 1.50 Å, 1 Ca at 2.28 Å
O ×2 at 0.4776 0.9881 0.7007; neighbours 1 P at 1.53 Å, 3 Ca at 2.35–2.60 Å
O ×2 at 0.0891 0.1369 0.7360; neighbours 1 P at 1.51 Å, 2 Ca at 2.30–2.43 Å
O ×2 at 0.2236 0.7835 0.8072; neighbours 2 P at 1.61 Å
O ×2 at 0.1777 0.5026 0.6842; neighbours 1 P at 1.52 Å, 1 Ca at 2.36 Å
O ×2 at 0.3405 0.7400 0.5006; neighbours 1 P at 1.52 Å, 2 Ca at 2.32–2.36 Å
O ×2 at 0.9422 0.8303 0.6296; neighbours 1 P at 1.51 Å, 2 Ca at 2.37–2.44 Å
O ×2 at 0.2522 0.5016 0.2559; neighbours 2 H at 0.98 Å, 2 Ca at 2.58–2.64 Å
O ×2 at 0.3995 0.3335 0.9374; neighbours 2 H at 0.98 Å, 1 Ca at 2.50 Å
Volume 185.3 Å³ per formula unit, formation energy -41.21 eV per formula unit

---

### Li2BSiSbO7
Space group P-1 (No. 2), 24 atoms in the conventional cell
Cell: a = 5.011 Å, b = 6.257 Å, c = 8.785 Å, α = 96.62 °, β = 94.30 °, γ = 94.35 °
Li ×2 at 0.3481 0.5047 0.7973; neighbours 5 O at 1.87–2.34 Å
Li ×2 at 0.2227 0.0114 0.8234; neighbours 4 O at 1.86–2.15 Å
Si ×2 at 0.7218 0.7425 0.5703; neighbours 4 O at 1.62–1.63 Å
B ×2 at 0.7515 0.2470 0.9418; neighbours 3 O at 1.30–1.45 Å, 1 Sb at 2.49 Å
Sb ×2 at 0.8061 0.2614 0.6643; neighbours 6 O at 1.93–1.99 Å, 1 B at 2.49 Å
O ×2 at 0.2855 0.7633 0.9137; neighbours 1 B at 1.30 Å, 2 Li at 1.86 Å
O ×2 at 0.9954 0.2853 0.8729; neighbours 1 B at 1.42 Å, 1 Sb at 1.98 Å, 2 Li at 2.15–2.34 Å
O ×2 at 0.5404 0.2190 0.8173; neighbours 1 B at 1.45 Å, 2 Li at 1.98–2.11 Å, 1 Sb at 1.99 Å
O ×2 at 0.8943 0.9596 0.6517; neighbours 1 Si at 1.62 Å, 1 Sb at 1.96 Å, 1 Li at 2.13 Å
O ×2 at 0.7132 0.5614 0.6875; neighbours 1 Si at 1.62 Å, 1 Sb at 1.96 Å, 1 Li at 2.16 Å
O ×2 at 0.1465 0.3469 0.5869; neighbours 1 Si at 1.63 Å, 1 Sb at 1.94 Å, 1 Li at 2.14 Å
O ×2 at 0.4130 0.7931 0.5280; neighbours 1 Si at 1.63 Å, 1 Sb at 1.93 Å
Volume 135.9 Å³ per formula unit, formation energy -29.00 eV per formula unit

---

### AlCNO5
Space group Cc (No. 9), 32 atoms in the conventional cell
Cell: a = 4.746 Å, b = 14.226 Å, c = 5.993 Å, β = 90.10 °
Al ×4 at 0.2775 0.4990 1.0000; neighbours 4 O at 1.73–1.80 Å
C ×4 at 0.1297 0.1240 0.7506; neighbours 3 O at 1.23–1.31 Å
N ×4 at 0.7722 0.3645 0.7513; neighbours 1 O at 1.08 Å
O ×4 at 0.3299 0.1786 0.7508; neighbours 1 C at 1.23 Å
O ×4 at 0.0192 0.0923 0.9370; neighbours 1 C at 1.31 Å, 1 Al at 1.80 Å
O ×4 at 0.5065 0.4026 0.0659; neighbours 1 C at 1.31 Å, 1 Al at 1.79 Å
O ×4 at 0.8433 0.2927 0.7453; neighbours 1 N at 1.08 Å
O ×4 at 0.6198 0.0298 0.2490; neighbours 2 Al at 1.73 Å
Volume 101.2 Å³ per formula unit, formation energy -11.87 eV per formula unit

---

### Sm4Ti4S4O9
Space group Cm (No. 8), 42 atoms in the conventional cell
Cell: a = 17.898 Å, b = 3.705 Å, c = 12.506 Å, β = 133.69 °
Sm ×2 at 0.3682 0.5000 0.1818; neighbours 5 O at 2.40–2.57 Å, 4 S at 2.88–2.95 Å
Sm ×2 at 0.6410 0.5000 0.8379; neighbours 4 O at 2.34–2.50 Å, 4 S at 2.88–2.97 Å
Sm ×2 at 0.1586 0.0000 0.3118; neighbours 6 O at 2.33–2.59 Å, 3 S at 2.84–2.93 Å
Sm ×2 at 0.8414 0.0000 0.6876; neighbours 6 O at 2.32–2.56 Å, 3 S at 2.97–3.07 Å
Ti ×2 at 0.3799 0.5000 0.4575; neighbours 2 O at 1.86–1.89 Å, 4 S at 2.55–2.59 Å
Ti ×2 at 0.6166 0.5000 0.5346; neighbours 2 O at 1.86–1.90 Å, 4 S at 2.51–2.61 Å
Ti ×2 at 0.4357 0.0000 0.0375; neighbours 5 O at 1.85–2.11 Å, 1 S at 2.78 Å
Ti ×2 at 0.5637 0.0000 0.9645; neighbours 5 O at 1.81–2.10 Å, 1 S at 2.92 Å
S ×2 at 0.2926 0.0000 0.2649; neighbours 2 Ti at 2.55 Å, 3 Sm at 2.84–2.88 Å
S ×2 at 0.6921 0.0000 0.7202; neighbours 2 Ti at 2.51 Å, 3 Sm at 2.88–2.97 Å
S ×2 at 0.4618 0.0000 0.6557; neighbours 3 Ti at 2.59–2.92 Å, 4 Sm at 2.97–3.07 Å
S ×2 at 0.5441 0.0000 0.3365; neighbours 3 Ti at 2.61–2.78 Å, 4 Sm at 2.93 Å
O ×2 at 0.2661 0.5000 0.4395; neighbours 1 Ti at 1.89 Å, 3 Sm at 2.33–2.38 Å
O ×2 at 0.7354 0.5000 0.5626; neighbours 1 Ti at 1.90 Å, 3 Sm at 2.32–2.40 Å
O ×2 at 0.0893 0.5000 0.1323; neighbours 2 Ti at 1.81–2.11 Å, 2 Sm at 2.48 Å
O ×2 at 0.9103 0.5000 0.8671; neighbours 2 Ti at 1.85–2.10 Å, 2 Sm at 2.48 Å
O ×2 at 0.3238 0.0000 0.0245; neighbours 1 Ti at 1.89 Å, 3 Sm at 2.37–2.40 Å
O ×2 at 0.6780 0.0000 0.9823; neighbours 1 Ti at 1.90 Å, 3 Sm at 2.34–2.47 Å
O ×2 at 0.4598 0.5000 0.0901; neighbours 2 Ti at 1.91 Å, 2 Sm at 2.57–2.59 Å
O ×2 at 0.5379 0.5000 0.9048; neighbours 2 Ti at 1.93 Å, 2 Sm at 2.50–2.56 Å
O ×2 at 0.4821 0.5000 0.4536; neighbours 2 Ti at 1.86 Å, 1 Sm at 2.48 Å
Volume 299.8 Å³ per formula unit, formation energy -65.37 eV per formula unit

---

### CsH3Se2O8
Space group P2_1/c (No. 14), 56 atoms in the conventional cell
Cell: a = 7.675 Å, b = 12.865 Å, c = 8.306 Å, β = 94.26 °
Cs ×4 at 0.7275 0.5577 0.1622; neighbours 12 O at 3.06–3.92 Å
H ×4 at 0.5869 0.2437 0.6021; neighbours 1 O at 1.00 Å
H ×4 at 0.0319 0.6495 0.7448; neighbours 1 O at 1.02 Å
H ×4 at 0.8297 0.4510 0.6046; neighbours 1 O at 1.00 Å
Se ×4 at 0.7435 0.2975 0.8234; neighbours 4 O at 1.62–1.71 Å
Se ×4 at 0.7504 0.6098 0.6751; neighbours 4 O at 1.59–1.71 Å
O ×4 at 0.8904 0.3710 0.7510; neighbours 1 Se at 1.62 Å, 1 Cs at 3.11 Å
O ×4 at 0.6643 0.3453 0.9827; neighbours 1 Se at 1.62 Å, 2 Cs at 3.13–3.39 Å
O ×4 at 0.8114 0.1787 0.8494; neighbours 1 Se at 1.62 Å, 1 Cs at 3.45 Å
O ×4 at 0.5656 0.2967 0.6865; neighbours 1 H at 1.00 Å, 1 Se at 1.71 Å, 1 Cs at 3.25 Å
O ×4 at 0.6023 0.5688 0.7843; neighbours 1 Se at 1.60 Å, 2 Cs at 3.07–3.22 Å
O ×4 at 0.7213 0.7119 0.5681; neighbours 1 Se at 1.59 Å, 2 Cs at 3.06–3.92 Å
O ×4 at 0.9321 0.6195 0.8048; neighbours 1 H at 1.02 Å, 1 Se at 1.70 Å, 2 Cs at 3.46–3.55 Å
O ×4 at 0.8023 0.5161 0.5411; neighbours 1 H at 1.00 Å, 1 Se at 1.71 Å, 1 Cs at 3.20 Å
Volume 204.4 Å³ per formula unit, formation energy -15.16 eV per formula unit

---

### MgCo2TiO6
Space group C2/m (No. 12), 20 atoms in the conventional cell
Cell: a = 11.076 Å, b = 2.982 Å, c = 6.565 Å, β = 104.05 °
Mg ×2 at 0.0000 0.0000 0.5000; neighbours 6 O at 2.05–2.11 Å
Ti ×2 at 0.0000 0.5000 0.0000; neighbours 6 O at 1.93–1.98 Å
Co ×4 at 0.6981 0.5000 0.3097; neighbours 6 O at 1.87–2.24 Å
O ×4 at 0.0459 0.5000 0.3037; neighbours 1 Ti at 1.93 Å, 2 Mg at 2.11 Å, 2 Co at 2.24 Å
O ×4 at 0.8804 0.0000 0.9773; neighbours 1 Co at 1.87 Å, 2 Ti at 1.98 Å
O ×4 at 0.6892 0.5000 0.6162; neighbours 3 Co at 1.93–2.04 Å, 1 Mg at 2.05 Å
Volume 105.2 Å³ per formula unit, formation energy -20.47 eV per formula unit

---

### Zn2SeS
Space group R3m (No. 160), 12 atoms in the conventional cell
Cell: a = 3.906 Å, c = 19.144 Å
Zn ×3 at 0.3333 0.6667 0.6702; neighbours 1 S at 2.33 Å, 3 Se at 2.42 Å
Zn ×3 at 0.6667 0.3333 0.8300; neighbours 3 S at 2.37 Å, 1 Se at 2.45 Å
Se ×3 at 0.6667 0.3333 0.9577; neighbours 4 Zn at 2.42–2.45 Å
S ×3 at 0.3333 0.6667 0.7921; neighbours 4 Zn at 2.33–2.37 Å
Volume 84.3 Å³ per formula unit, formation energy -3.89 eV per formula unit